Relaxed crystal structures (computed, machine-learned potential, ±0.04 eV per atom)

### Li3Y3Te2O12
Space group Ia-3d (No. 230), 160 atoms in the conventional cell
Cell: a = 12.216 Å
Li ×24 at 0.8750 0.5000 0.7500; neighbours 4 O at 1.87 Å
Y ×24 at 0.1250 0.0000 0.2500; neighbours 8 O at 2.34–2.44 Å
Te ×16 at 0.0000 0.0000 0.0000; neighbours 6 O at 1.92 Å
O ×96 at 0.1045 0.1970 0.2764; neighbours 1 Li at 1.87 Å, 1 Te at 1.92 Å, 2 Y at 2.34–2.44 Å
Volume 227.9 Å³ per formula unit, formation energy -53.43 eV per formula unit

### MgCu2Cr4O8
Space group C2 (No. 5), 30 atoms in the conventional cell
Cell: a = 10.208 Å, b = 5.948 Å, c = 6.108 Å, β = 123.82 °
Mg ×2 at 0.5000 0.3598 0.5000; neighbours 6 O at 2.12–2.23 Å
Cr ×4 at 0.2522 0.5988 0.5037; neighbours 6 O at 1.94–2.03 Å
Cr ×2 at 0.0000 0.3318 0.0000; neighbours 6 O at 2.04–2.17 Å
Cr ×2 at 0.0000 0.3439 0.5000; neighbours 6 O at 1.93–2.00 Å
Cu ×4 at 0.3602 0.2482 0.0152; neighbours 2 O at 1.81–1.85 Å
O ×4 at 0.2267 0.3518 0.6837; neighbours 1 Cu at 1.81 Å, 3 Cr at 1.93–1.97 Å
O ×4 at 0.0147 0.1167 0.2731; neighbours 3 Cr at 1.98–2.04 Å, 1 Mg at 2.12 Å
O ×4 at 0.9831 0.5719 0.7168; neighbours 1 Cu at 1.85 Å, 3 Cr at 1.97–2.17 Å, 1 Mg at 2.23 Å
O ×4 at 0.2450 0.3447 0.2749; neighbours 3 Cr at 1.98–2.10 Å, 1 Mg at 2.17 Å
Volume 154.1 Å³ per formula unit, formation energy -29.71 eV per formula unit

### Li2UCl6
Space group P-31m (No. 162), 9 atoms in the conventional cell
Cell: a = 6.344 Å, c = 5.918 Å
Li ×2 at 0.6667 0.3333 0.0000; neighbours 6 Cl at 2.55 Å
U ×1 at 0.0000 0.0000 0.5000; neighbours 6 Cl at 2.63 Å
Cl ×6 at 0.0000 0.6622 0.2434; neighbours 2 Li at 2.55 Å, 1 U at 2.63 Å
Volume 206.2 Å³ per formula unit, formation energy -19.12 eV per formula unit

### CaSn4S9
Space group P-1 (No. 2), 28 atoms in the conventional cell
Cell: a = 6.288 Å, b = 9.182 Å, c = 12.681 Å, α = 91.73 °, β = 93.54 °, γ = 103.22 °
Ca ×2 at 0.3158 0.8221 0.1726; neighbours 8 S at 2.84–3.60 Å
Sn ×2 at 0.2998 0.3446 0.0322; neighbours 5 S at 2.35–3.31 Å
Sn ×2 at 0.2647 0.5675 0.4344; neighbours 6 S at 2.50–2.65 Å
Sn ×2 at 0.7913 0.2109 0.2023; neighbours 5 S at 2.59–3.33 Å
Sn ×2 at 0.8020 0.6870 0.3512; neighbours 6 S at 2.44–3.24 Å
S ×2 at 0.8036 0.9349 0.1487; neighbours 1 S at 2.11 Å, 2 Sn at 2.62–3.31 Å, 2 Ca at 3.04–3.60 Å
S ×2 at 0.0070 0.9327 0.2867; neighbours 1 S at 2.11 Å, 2 Sn at 2.52–3.33 Å, 1 Ca at 2.84 Å
S ×2 at 0.4093 0.1338 0.1005; neighbours 2 Sn at 2.37–2.59 Å, 1 Ca at 2.97 Å
S ×2 at 0.5058 0.8093 0.3873; neighbours 2 Sn at 2.44–2.50 Å, 1 Ca at 2.92 Å
S ×2 at 0.4765 0.4272 0.8718; neighbours 3 Sn at 2.44–3.24 Å, 1 Ca at 2.94 Å
S ×2 at 0.4561 0.5708 0.6240; neighbours 3 Sn at 2.52–2.62 Å
S ×2 at 0.9162 0.3103 0.0211; neighbours 2 Sn at 2.35–2.60 Å, 1 Ca at 2.86 Å
S ×2 at 0.9949 0.6923 0.5254; neighbours 3 Sn at 2.45–2.65 Å
S ×2 at 0.0460 0.5561 0.2591; neighbours 3 Sn at 2.48–3.24 Å, 1 Ca at 2.92 Å
Volume 355.3 Å³ per formula unit, formation energy -9.31 eV per formula unit

* * *

Relaxed crystal structures (±0.05 eV/atom)

Pr4B4O11F2
Space group C2/c (No. 15), 84 atoms in the conventional cell
Cell: a = 13.883 Å, b = 4.691 Å, c = 13.908 Å, β = 90.93 °
Pr ×8 at 0.5590 0.0236 0.3706; neighbours 9 O at 2.40–2.81 Å, 1 F at 2.49 Å
Pr ×8 at 0.7786 0.5209 0.3716; neighbours 6 O at 2.36–2.50 Å, 3 F at 2.55–2.83 Å
B ×8 at 0.9077 0.9804 0.2853; neighbours 4 O at 1.41–1.57 Å
B ×8 at 0.5945 0.4502 0.5273; neighbours 3 O at 1.36–1.39 Å
O ×8 at 0.9119 0.8757 0.3922; neighbours 2 B at 1.39–1.57 Å, 2 Pr at 2.50–2.65 Å
O ×8 at 0.6706 0.3168 0.2580; neighbours 1 B at 1.45 Å, 3 Pr at 2.36–2.61 Å
O ×8 at 0.5793 0.1636 0.5369; neighbours 1 B at 1.37 Å, 3 Pr at 2.42–2.49 Å
O ×4 at 0.0000 0.8569 0.2500; neighbours 2 B at 1.50 Å, 2 Pr at 2.43 Å
O ×8 at 0.6126 0.5566 0.4382; neighbours 1 B at 1.36 Å, 3 Pr at 2.49–2.77 Å
O ×8 at 0.9000 0.2792 0.2743; neighbours 1 B at 1.41 Å, 3 Pr at 2.40–2.81 Å
F ×8 at 0.7307 0.0231 0.4261; neighbours 4 Pr at 2.49–2.83 Å
Volume 226.4 Å³ per formula unit, formation energy -3.485 eV/atom

NaNiLaWO6
Space group P1 (No. 1), 60 atoms in the conventional cell
Cell: a = 7.758 Å, b = 7.800 Å, c = 12.270 Å, α = 89.82 °, β = 71.61 °, γ = 89.97 °
Na ×1 at 0.4006 0.0008 0.6810; neighbours 9 O at 2.40–3.02 Å
Na ×1 at 0.9057 0.9994 0.6736; neighbours 9 O at 2.39–2.98 Å
Na ×1 at 0.0692 0.9967 0.3391; neighbours 9 O at 2.38–3.00 Å
Na ×1 at 0.5684 0.9992 0.3381; neighbours 9 O at 2.36–2.99 Å
Na ×1 at 0.7696 0.4991 0.9883; neighbours 8 O at 2.43–2.76 Å
Na ×1 at 0.2351 0.9985 0.0014; neighbours 10 O at 2.38–3.02 Å
La ×1 at 0.7402 0.9985 0.0092; neighbours 12 O at 2.41–3.19 Å
La ×1 at 0.2763 0.4998 0.9894; neighbours 12 O at 2.41–3.23 Å
La ×1 at 0.4326 0.5000 0.6537; neighbours 12 O at 2.42–3.22 Å
La ×1 at 0.9352 0.4997 0.6621; neighbours 12 O at 2.40–3.22 Å
La ×1 at 0.0951 0.4992 0.3281; neighbours 12 O at 2.37–3.17 Å
La ×1 at 0.6032 0.4997 0.3240; neighbours 12 O at 2.38–3.23 Å
Ni ×1 at 0.5862 0.2509 0.8334; neighbours 6 O at 2.02–2.07 Å
Ni ×1 at 0.0853 0.7500 0.8323; neighbours 6 O at 2.04 Å
Ni ×1 at 0.2520 0.2457 0.4996; neighbours 6 O at 2.01–2.06 Å
Ni ×1 at 0.7490 0.7534 0.4996; neighbours 6 O at 2.01–2.07 Å
Ni ×1 at 0.9165 0.2499 0.1671; neighbours 6 O at 2.03–2.08 Å
Ni ×1 at 0.4187 0.7492 0.1650; neighbours 6 O at 2.04–2.06 Å
W ×1 at 0.5857 0.7629 0.8301; neighbours 6 O at 1.87–2.02 Å
W ×1 at 0.0848 0.2396 0.8346; neighbours 6 O at 1.84–2.00 Å
W ×1 at 0.2488 0.7713 0.4988; neighbours 6 O at 1.80–2.11 Å
W ×1 at 0.7503 0.2284 0.5018; neighbours 6 O at 1.79–2.11 Å
W ×1 at 0.9202 0.7591 0.1652; neighbours 6 O at 1.84–1.96 Å
W ×1 at 0.4123 0.2366 0.1684; neighbours 6 O at 1.85–2.02 Å
O ×1 at 0.8365 0.7212 0.8090; neighbours 1 W at 1.91 Å, 1 Ni at 2.05 Å, 2 La at 2.44–3.19 Å, 2 Na at 2.68–2.71 Å
O ×1 at 0.5389 0.7154 0.9919; neighbours 1 W at 1.94 Å, 1 Ni at 2.05 Å, 1 Na at 2.45 Å, 2 La at 2.65–2.75 Å
O ×1 at 0.5583 0.5081 0.8106; neighbours 1 W at 2.02 Å, 1 Ni at 2.05 Å, 3 La at 2.42–2.92 Å
O ×1 at 0.6157 0.9962 0.8525; neighbours 1 W at 1.87 Å, 1 Ni at 2.02 Å, 1 La at 2.41 Å, 2 Na at 2.60–2.94 Å
O ×1 at 0.3318 0.7740 0.8595; neighbours 1 W at 1.89 Å, 1 Ni at 2.05 Å, 2 Na at 2.42–2.73 Å, 2 La at 2.62–3.22 Å
O ×1 at 0.9714 0.7833 0.0047; neighbours 1 W at 1.89 Å, 1 Ni at 2.04 Å, 2 La at 2.44–3.20 Å, 2 Na at 2.64–2.76 Å
O ×1 at 0.6300 0.2231 0.6598; neighbours 1 W at 1.87 Å, 1 Ni at 2.06 Å, 2 Na at 2.44–2.81 Å, 2 La at 2.66–3.21 Å
O ×1 at 0.3139 0.2241 0.8563; neighbours 1 W at 1.88 Å, 1 Ni at 2.05 Å, 2 Na at 2.44–2.69 Å, 2 La at 2.66–3.19 Å
O ×1 at 0.0607 0.0079 0.8138; neighbours 1 W at 1.84 Å, 1 Ni at 2.04 Å, 3 Na at 2.39–3.02 Å, 1 La at 2.86 Å
O ×1 at 0.1126 0.4916 0.8522; neighbours 1 W at 2.00 Å, 1 Ni at 2.05 Å, 3 La at 2.41–3.06 Å, 1 Na at 2.66 Å
O ×1 at 0.1954 0.7060 0.6600; neighbours 1 W at 1.95 Å, 1 Ni at 2.05 Å, 2 La at 2.43–2.58 Å, 1 Na at 2.86 Å
O ×1 at 0.4976 0.7011 0.4822; neighbours 1 W at 1.95 Å, 1 Ni at 2.07 Å, 2 La at 2.43–2.54 Å, 1 Na at 2.86 Å
O ×1 at 0.1904 0.2885 0.6721; neighbours 1 W at 1.94 Å, 1 Ni at 2.05 Å, 2 La at 2.46–2.61 Å, 1 Na at 2.79 Å
O ×1 at 0.8531 0.2860 0.8148; neighbours 1 W at 1.92 Å, 1 Ni at 2.03 Å, 2 La at 2.43–3.18 Å, 2 Na at 2.62–2.78 Å
O ×1 at 0.2164 0.5049 0.4831; neighbours 1 Ni at 2.06 Å, 1 W at 2.11 Å, 4 La at 2.37–3.07 Å
O ×1 at 0.2887 0.9939 0.5193; neighbours 1 W at 1.80 Å, 1 Ni at 2.01 Å, 3 Na at 2.40–2.98 Å
O ×1 at 0.9982 0.7803 0.5241; neighbours 1 W at 1.87 Å, 1 Ni at 2.06 Å, 2 Na at 2.45–2.74 Å, 2 La at 2.71–3.17 Å
O ×1 at 0.6256 0.7790 0.6720; neighbours 1 W at 1.87 Å, 1 Ni at 2.04 Å, 2 Na at 2.43–2.78 Å, 2 La at 2.69–3.22 Å
O ×1 at 0.2966 0.2175 0.3272; neighbours 1 W at 1.88 Å, 1 Ni at 2.05 Å, 2 Na at 2.44–2.75 Å, 2 La at 2.69–3.23 Å
O ×1 at 0.9785 0.2208 0.5210; neighbours 1 W at 1.86 Å, 1 Ni at 2.06 Å, 2 Na at 2.47–2.75 Å, 2 La at 2.74–3.12 Å
O ×1 at 0.7329 0.0058 0.4703; neighbours 1 W at 1.79 Å, 1 Ni at 2.01 Å, 3 Na at 2.36–3.02 Å
O ×1 at 0.7703 0.4944 0.5267; neighbours 1 Ni at 2.06 Å, 1 W at 2.11 Å, 4 La at 2.40–3.15 Å
O ×1 at 0.1683 0.7015 0.1506; neighbours 1 W at 1.93 Å, 1 Ni at 2.04 Å, 2 La at 2.46–2.60 Å, 1 Na at 2.89 Å
O ×1 at 0.8593 0.7085 0.3283; neighbours 1 W at 1.95 Å, 1 Ni at 2.04 Å, 2 La at 2.45–2.58 Å, 1 Na at 2.80 Å
O ×1 at 0.5181 0.2987 0.4824; neighbours 1 W at 1.97 Å, 1 Ni at 2.05 Å, 2 La at 2.42–2.54 Å, 1 Na at 2.89 Å
O ×1 at 0.8523 0.2961 0.3403; neighbours 1 W at 1.96 Å, 1 Ni at 2.06 Å, 2 La at 2.43–2.56 Å, 1 Na at 2.87 Å
O ×1 at 0.8841 0.5119 0.1508; neighbours 1 W at 1.96 Å, 1 Ni at 2.08 Å, 1 Na at 2.43 Å, 3 La at 2.52–3.11 Å
O ×1 at 0.9515 0.9903 0.1817; neighbours 1 W at 1.84 Å, 1 Ni at 2.06 Å, 3 Na at 2.38–2.99 Å, 1 La at 3.06 Å
O ×1 at 0.6666 0.7932 0.1856; neighbours 1 W at 1.92 Å, 1 Ni at 2.05 Å, 1 Na at 2.40 Å, 2 La at 2.60–2.80 Å
O ×1 at 0.2991 0.7752 0.3397; neighbours 1 W at 1.87 Å, 1 Ni at 2.06 Å, 2 Na at 2.48–2.72 Å, 2 La at 2.70–3.15 Å
O ×1 at 0.9670 0.2192 0.9959; neighbours 1 W at 1.91 Å, 1 Ni at 2.03 Å, 2 La at 2.43–3.23 Å, 2 Na at 2.68–2.72 Å
O ×1 at 0.6448 0.2109 0.1873; neighbours 1 W at 1.90 Å, 1 Ni at 2.07 Å, 1 Na at 2.41 Å, 2 La at 2.66–2.77 Å
O ×1 at 0.4043 0.0068 0.1332; neighbours 1 W at 1.85 Å, 1 Ni at 2.06 Å, 2 Na at 2.38–3.00 Å, 1 La at 2.57 Å
O ×1 at 0.4239 0.4903 0.1987; neighbours 1 W at 2.02 Å, 1 Ni at 2.06 Å, 3 La at 2.38–3.13 Å
O ×1 at 0.5248 0.2897 0.0086; neighbours 1 W at 1.92 Å, 1 Ni at 2.07 Å, 1 Na at 2.46 Å, 2 La at 2.60–2.82 Å
O ×1 at 0.1813 0.2970 0.1501; neighbours 1 W at 1.93 Å, 1 Ni at 2.03 Å, 2 La at 2.45–2.61 Å, 1 Na at 2.91 Å
Volume 117.4 Å³ per formula unit, formation energy -2.517 eV/atom

NaHSeO3
Space group C2/c (No. 15), 96 atoms in the conventional cell
Cell: a = 21.807 Å, b = 5.775 Å, c = 10.167 Å, β = 105.64 °
Na ×8 at 0.1255 0.7416 0.3289; neighbours 6 O at 2.34–2.44 Å
Na ×8 at 0.3037 0.7867 0.2805; neighbours 5 O at 2.32–2.59 Å
H ×8 at 0.2405 0.9921 0.0207; neighbours 1 O at 1.00 Å
H ×8 at 0.0060 0.6846 0.3973; neighbours 1 O at 1.00 Å
Se ×8 at 0.4621 0.7403 0.3765; neighbours 3 O at 1.65–1.80 Å
Se ×8 at 0.1558 0.7655 0.0320; neighbours 3 O at 1.66–1.79 Å
O ×8 at 0.1849 0.5829 0.9364; neighbours 1 Se at 1.67 Å, 2 Na at 2.37–2.41 Å
O ×8 at 0.4564 0.7252 0.5497; neighbours 1 H at 1.00 Å, 1 Se at 1.80 Å, 1 Na at 2.44 Å
O ×8 at 0.1972 0.6961 0.1896; neighbours 1 Se at 1.66 Å, 3 Na at 2.32–2.39 Å
O ×8 at 0.1945 0.0308 0.0090; neighbours 1 H at 1.00 Å, 1 Se at 1.79 Å, 2 Na at 2.42–2.59 Å
O ×8 at 0.3982 0.5865 0.3037; neighbours 1 Se at 1.65 Å, 2 Na at 2.32–2.38 Å
O ×8 at 0.4413 0.0155 0.3412; neighbours 1 Se at 1.67 Å, 1 Na at 2.34 Å
Volume 77.1 Å³ per formula unit, formation energy -1.349 eV/atom

NaCaAlF6
Space group P321 (No. 150), 27 atoms in the conventional cell
Cell: a = 8.888 Å, c = 5.041 Å
Na ×3 at 0.0000 0.7128 0.5000; neighbours 6 F at 2.17–2.30 Å
Ca ×3 at 0.6284 0.6284 0.0000; neighbours 6 F at 2.25–2.30 Å
Al ×2 at 0.6667 0.3333 0.5015; neighbours 6 F at 1.81 Å
Al ×1 at 0.0000 0.0000 0.0000; neighbours 6 F at 1.80 Å
F ×6 at 0.7762 0.2522 0.2944; neighbours 1 Al at 1.81 Å, 1 Na at 2.27 Å, 1 Ca at 2.27 Å
F ×6 at 0.4098 0.5532 0.2908; neighbours 1 Al at 1.81 Å, 1 Ca at 2.25 Å, 1 Na at 2.30 Å
F ×6 at 0.9147 0.1083 0.7998; neighbours 1 Al at 1.80 Å, 1 Na at 2.17 Å, 1 Ca at 2.30 Å
Volume 114.9 Å³ per formula unit, formation energy -3.869 eV/atom

Mg14CrBi
Space group P-6m2 (No. 187), 16 atoms in the conventional cell
Cell: a = 6.347 Å, c = 10.270 Å
Mg ×3 at 0.9979 0.4989 0.0000; neighbours 10 Mg at 3.08–3.19 Å, 2 Cr at 3.17 Å
Mg ×3 at 0.9996 0.4998 0.5000; neighbours 10 Mg at 3.14–3.23 Å, 2 Bi at 3.17 Å
Mg ×6 at 0.1663 0.8337 0.2407; neighbours 1 Cr at 3.07 Å, 10 Mg at 3.08–3.23 Å, 1 Bi at 3.23 Å
Mg ×2 at 0.6667 0.3333 0.2514; neighbours 12 Mg at 3.14–3.18 Å
Cr ×1 at 0.0000 0.0000 0.0000; neighbours 12 Mg at 3.07–3.17 Å
Bi ×1 at 0.0000 0.0000 0.5000; neighbours 12 Mg at 3.17–3.23 Å
Volume 358.4 Å³ per formula unit, formation energy 0.037 eV/atom

BaNi2V2O8
Space group R-3 (No. 148), 39 atoms in the conventional cell
Cell: a = 5.011 Å, c = 22.152 Å
Ba ×3 at 0.0000 0.0000 0.0000; neighbours 12 O at 2.91–2.99 Å
V ×6 at 0.3333 0.6667 0.0908; neighbours 4 O at 1.66–1.74 Å
Ni ×6 at 0.6667 0.3333 0.1635; neighbours 6 O at 2.05 Å
O ×6 at 0.3333 0.6667 0.0157; neighbours 1 V at 1.66 Å, 3 Ba at 2.91 Å
O ×18 at 0.3207 0.9926 0.1135; neighbours 1 V at 1.74 Å, 2 Ni at 2.05 Å, 1 Ba at 2.99 Å
Volume 160.6 Å³ per formula unit, formation energy -2.319 eV/atom